## Crystal structures (computed, ±0.05 eV per atom)

### ScRh2Cd
Space group Fm-3m (No. 225), 16 atoms in the conventional cell
Cell: a = 6.356 Å
Sc ×4; neighbours 8 Rh at 2.75 Å, 6 Cd at 3.18 Å
Cd ×4; neighbours 8 Rh at 2.75 Å, 6 Sc at 3.18 Å
Rh ×8; neighbours 4 Sc at 2.75 Å, 4 Cd at 2.75 Å, 6 Rh at 3.18 Å
Volume 64.2 Å³ per formula unit, formation energy -2.64 eV per formula unit

### Sm2Rh2Cd
Space group P4/mbm (No. 127), 10 atoms in the conventional cell
Cell: a = 7.459 Å, c = 3.817 Å
Sm ×4; neighbours 6 Rh at 2.82–2.97 Å, 4 Cd at 3.37 Å, 7 Sm at 3.52–3.93 Å
Cd ×2; neighbours 4 Rh at 2.90 Å, 8 Sm at 3.37 Å
Rh ×4; neighbours 6 Sm at 2.82–2.97 Å, 1 Rh at 2.88 Å, 2 Cd at 2.90 Å
Volume 106.2 Å³ per formula unit, formation energy -3.23 eV per formula unit

### Tb23Rh7Cd4
Space group P6_3mc (No. 186), 68 atoms in the conventional cell
Cell: a = 9.635 Å, c = 21.730 Å
Tb ×6; neighbours 3 Rh at 2.79–3.62 Å, 2 Cd at 3.49–3.52 Å, 10 Tb at 3.54–3.66 Å
Tb ×6; neighbours 2 Rh at 2.76–2.79 Å, 2 Cd at 3.50 Å, 10 Tb at 3.55–3.67 Å
Tb ×6; neighbours 1 Cd at 3.26 Å, 11 Tb at 3.47–3.87 Å, 2 Rh at 3.47 Å
Tb ×6; neighbours 4 Rh at 2.78–3.43 Å, 1 Cd at 3.25 Å, 10 Tb at 3.39–3.76 Å
Tb ×6; neighbours 2 Cd at 3.27 Å, 2 Rh at 3.41–3.50 Å, 10 Tb at 3.47–3.62 Å
Tb ×2; neighbours 3 Rh at 2.81 Å, 3 Cd at 3.36 Å, 9 Tb at 3.51–3.76 Å
Tb ×6; neighbours 3 Rh at 2.84–2.88 Å, 11 Tb at 3.63–3.67 Å
Tb ×6; neighbours 3 Rh at 2.81–2.83 Å, 3 Cd at 3.39–3.42 Å, 9 Tb at 3.39–3.83 Å
Tb ×2; neighbours 3 Rh at 2.82 Å, 12 Tb at 3.45–3.87 Å
Cd ×2; neighbours 3 Cd at 3.03 Å, 9 Tb at 3.25–3.52 Å
Cd ×6; neighbours 3 Cd at 3.03–3.12 Å, 9 Tb at 3.26–3.50 Å
Rh ×6; neighbours 9 Tb at 2.79–3.43 Å
Rh ×2; neighbours 9 Tb at 2.79–3.50 Å
Rh ×6; neighbours 9 Tb at 2.76–3.62 Å
Volume 873.5 Å³ per formula unit, formation energy -16.83 eV per formula unit

---

## ARh2Cd, A = Pm, Tb, Er and Tm, space group Fm-3m (No. 225) (±5 kJ/mol per atom)

- PmRh2Cd: a 6.615 Å, energy of formation -204 kJ/mol
- TbRh2Cd: a 6.556 Å, energy of formation -225 kJ/mol
- ErRh2Cd: a 6.510 Å, energy of formation -243 kJ/mol
- TmRh2Cd: a 6.498 Å, energy of formation -245 kJ/mol

---

## Polymorphs of Mg2RhCd (±3 kJ/mol)

A) P4/mmm, 67.6 Å³ per formula unit, energy above the lowest 4.9 kJ/mol
   Mg: 4 Rh at 2.80 Å, 4 Cd at 2.80 Å, 6 Mg at 3.16–3.37 Å
   Cd: 8 Mg at 2.80 Å, 4 Rh at 3.16 Å, 2 Cd at 3.37 Å
   Rh: 8 Mg at 2.80 Å, 4 Cd at 3.16 Å, 2 Rh at 3.37 Å
B) Fm-3m, 67.4 Å³ per formula unit, energy above the lowest 0.0 kJ/mol
   Mg: 4 Rh at 2.80 Å, 4 Cd at 2.80 Å, 6 Mg at 3.23 Å
   Cd: 8 Mg at 2.80 Å, 6 Rh at 3.23 Å
   Rh: 8 Mg at 2.80 Å, 6 Cd at 3.23 Å

---

## Crystal structures (±0.05 eV/atom)

### Ce3Rh2
Space group R-3 (No. 148), 45 atoms in the conventional cell
Cell: a = 8.773 Å, c = 16.552 Å
Ce ×3 at 0.6667 0.3333 0.3333
Ce ×6 at 0.0000 0.0000 0.2046
Ce ×18 at 0.0162 0.2567 0.5929
Rh ×18 at 0.4039 0.0197 0.4301
Volume 122.6 Å³ per formula unit, formation energy -0.638 eV/atom

---

### CeRh3
Space group Pm-3m (No. 221), 4 atoms in the conventional cell
Cell: a = 4.009 Å
Ce ×1 at 0.5000 0.5000 0.5000
Rh ×3 at 0.0000 0.5000 0.0000
Volume 64.4 Å³ per formula unit, formation energy -0.623 eV/atom

---

### CeRuRhSi2
Space group I-4m2 (No. 119), 10 atoms in the conventional cell
Cell: a = 4.132 Å, c = 9.934 Å
Ce ×2 at 0.5000 0.0000 0.2500
Si ×4 at 0.0000 0.5000 0.3805
Ru ×2 at 0.5000 0.5000 0.5000
Rh ×2 at 0.0000 0.0000 0.5000
Volume 84.8 Å³ per formula unit, formation energy -1.038 eV/atom

---

### Ce2Rh3Sb4
Space group Pnma (No. 62), 36 atoms in the conventional cell
Cell: a = 16.094 Å, b = 4.524 Å, c = 10.824 Å
Ce ×4 at 0.7515 0.2500 0.0851
Ce ×4 at 0.5028 0.2500 0.2460
Sb ×4 at 0.9323 0.2500 0.9417
Sb ×4 at 0.6505 0.2500 0.7708
Sb ×4 at 0.7120 0.2500 0.3832
Sb ×4 at 0.8954 0.2500 0.5620
Rh ×4 at 0.8159 0.2500 0.7738
Rh ×4 at 0.5925 0.2500 0.5500
Rh ×4 at 0.5563 0.2500 0.9645
Volume 197.0 Å³ per formula unit, formation energy -0.986 eV/atom

---

### Ce4Rh3Si9
Space group Pmm2 (No. 25), 16 atoms in the conventional cell
Cell: a = 4.183 Å, b = 4.243 Å, c = 16.650 Å
Ce ×1 at 0.0000 0.0000 0.4009
Ce ×1 at 0.0000 0.5000 0.8950
Ce ×1 at 0.5000 0.5000 0.1096
Ce ×1 at 0.5000 0.0000 0.6070
Si ×1 at 0.0000 0.0000 0.0314
Si ×1 at 0.0000 0.5000 0.5396
Si ×1 at 0.5000 0.5000 0.4602
Si ×1 at 0.5000 0.0000 0.9614
Si ×1 at 0.0000 0.5000 0.2515
Si ×1 at 0.0000 0.0000 0.7505
Si ×1 at 0.5000 0.0000 0.2530
Si ×1 at 0.5000 0.5000 0.7516
Si ×1 at 0.0000 0.0000 0.1708
Rh ×1 at 0.0000 0.5000 0.6811
Rh ×1 at 0.5000 0.5000 0.3148
Rh ×1 at 0.5000 0.0000 0.8214
Volume 295.5 Å³ per formula unit, formation energy -0.888 eV/atom

---

### CeRhSi
Space group P2_13 (No. 198), 12 atoms in the conventional cell
Cell: a = 6.271 Å
Ce ×4 at 0.3699 0.3699 0.3699
Si ×4 at 0.6651 0.6651 0.6651
Rh ×4 at 0.0724 0.0724 0.0724
Volume 61.6 Å³ per formula unit, formation energy -0.960 eV/atom

---

## Polymorphs of CeRhSb (±0.5 kcal/mol)

1) Pnma, 66.1 Å³ per formula unit, relative energy 0.0 kcal/mol; a = 7.354 Å, b = 4.609 Å, c = 7.805 Å
   Ce (0.513, 0.750, 0.801): 6 Rh at 3.05–3.38 Å, 6 Sb at 3.19–3.31 Å, 6 Ce at 3.76–4.61 Å
   Sb (0.187, 0.750, 0.090): 4 Rh at 2.67–2.85 Å, 6 Ce at 3.19–3.31 Å
   Rh (0.200, 0.250, 0.918): 4 Sb at 2.67–2.85 Å, 6 Ce at 3.05–3.38 Å

2) C2/m, 67.3 Å³ per formula unit, relative energy 11.8 kcal/mol; a = 10.984 Å, b = 4.411 Å, c = 7.308 Å, β = 130.5 °
   Ce (0.562, 0.000, 0.327): 6 Rh at 3.10–3.74 Å, 6 Sb at 3.24–3.48 Å, 6 Ce at 3.56–4.41 Å
   Sb (0.830, 0.000, 0.914): 3 Rh at 2.63–2.77 Å, 1 Sb at 3.07 Å, 6 Ce at 3.24–3.48 Å
   Rh (0.665, 0.500, 0.703): 3 Sb at 2.63–2.77 Å, 1 Rh at 2.83 Å, 6 Ce at 3.10–3.74 Å

---

## Polymorphs of Ce2RhGe3 (±0.9 kcal/mol)

a) Pmm2, 128.8 Å³ per formula unit, relative energy 0.0 kcal/mol
   Ce: 2 Rh at 3.10 Å, 10 Ge at 3.20–3.27 Å, 8 Ce at 4.08–4.34 Å
   Ce: 8 Ge at 3.11–3.22 Å, 4 Rh at 3.21 Å, 8 Ce at 4.08–4.34 Å
   Ge: 3 Ge at 2.47–2.51 Å, 6 Ce at 3.22–3.23 Å
   Ge: 2 Rh at 2.44 Å, 1 Ge at 2.47 Å, 6 Ce at 3.11–3.20 Å
   Ge: 1 Rh at 2.42 Å, 2 Ge at 2.51 Å, 6 Ce at 3.21–3.27 Å
   Rh: 3 Ge at 2.42–2.44 Å, 6 Ce at 3.10–3.21 Å

b) Imm2, 128.8 Å³ per formula unit, relative energy 0.0 kcal/mol
   Ce: 2 Rh at 3.13 Å, 10 Ge at 3.19–3.39 Å, 8 Ce at 4.04–4.31 Å
   Ce: 8 Ge at 3.12–3.34 Å, 4 Rh at 3.21 Å, 8 Ce at 4.04–4.31 Å
   Ge: 3 Ge at 2.46 Å, 6 Ce at 3.19–3.34 Å
   Ge: 2 Rh at 2.43 Å, 1 Ge at 2.47 Å, 6 Ce at 3.12–3.21 Å
   Ge: 1 Rh at 2.39 Å, 2 Ge at 2.46 Å, 6 Ce at 3.17–3.39 Å
   Rh: 3 Ge at 2.39–2.43 Å, 6 Ce at 3.13–3.21 Å

---

## Crystal structures (±5 kJ/mol per atom)

CeRh2Si2
Space group I4/mmm (No. 139), 10 atoms in the conventional cell
Cell: a = 4.077 Å, c = 10.103 Å
Ce ×2 at 0.0000 0.0000 0.0000; neighbours 10 Si at 3.15–3.79 Å, 8 Rh at 3.25 Å, 4 Ce at 4.08 Å
Si ×4 at 0.0000 0.0000 0.6250; neighbours 4 Rh at 2.40 Å, 1 Si at 2.53 Å, 5 Ce at 3.15–3.79 Å
Rh ×4 at 0.5000 0.0000 0.7500; neighbours 4 Si at 2.40 Å, 4 Rh at 2.88 Å, 4 Ce at 3.25 Å
Volume 84.0 Å³ per formula unit, formation energy -541 kJ/mol

---

NaCuZrS3
Space group Cmcm (No. 63), 24 atoms in the conventional cell
Cell: a = 3.680 Å, b = 12.814 Å, c = 9.695 Å
Na ×4 at 0.5000 0.2494 0.2500; neighbours 8 S at 2.86–3.33 Å
Zr ×4 at 0.0000 0.0000 0.0000; neighbours 6 S at 2.57–2.62 Å
Cu ×4 at 0.0000 0.4679 0.2500; neighbours 4 S at 2.28–2.32 Å
S ×4 at 0.5000 0.4218 0.7500; neighbours 2 Cu at 2.32 Å, 2 Zr at 2.62 Å, 2 Na at 2.86 Å
S ×8 at 0.0000 0.3669 0.4433; neighbours 1 Cu at 2.28 Å, 2 Zr at 2.57 Å, 3 Na at 3.03–3.33 Å
Volume 114.3 Å³ per formula unit, formation energy -813 kJ/mol

---

Tb3Si2C2
Space group P2/m (No. 10), 7 atoms in the conventional cell
Cell: a = 3.747 Å, b = 4.663 Å, c = 7.577 Å, β = 100.97 °
Tb ×2 at 0.3293 0.5000 0.7128; neighbours 3 C at 2.33–2.83 Å, 6 Si at 3.10–3.30 Å, 11 Tb at 3.57–4.66 Å
Tb ×1 at 0.0000 0.0000 0.0000; neighbours 4 C at 2.42 Å, 2 Si at 2.97 Å, 12 Tb at 3.57–4.66 Å
Si ×2 at 0.2110 0.0000 0.3987; neighbours 2 Si at 2.40 Å, 7 Tb at 2.97–3.30 Å
C ×2 at 0.8455 0.5000 0.9402; neighbours 1 C at 1.33 Å, 5 Tb at 2.33–2.83 Å
Volume 130.0 Å³ per formula unit, formation energy -348 kJ/mol

---

## Lowest-energy products of mixtures of solids, 0 K

2 RhCl3 + 3 Zn → 2 Rh + 3 ZnCl2   -6.65 ± 0.2 eV
Sb2Te3 + Al2Te3: no products of lower energy found
Sb2O3 + Al2O3: no products of lower energy found
2 EuO + NiO → Ni + Eu2O3   -2.46 ± 0.12 eV
Yb2S3 + Li2S → 2 LiYbS2   -0.80 ± 0.18 eV
5 H2Se + 2 Np → 5 H2 + Np2Se5   -9.89 ± 0.9 eV